Pr2S3 with sulfides of the alkaline earth metals (calculated, machine-learned potential, ±4 kcal/mol)

- Ca: reaction CaS + Pr2S3 -> CaPr2S4, energy per formula unit of product 2 kcal/mol, change in volume -4.7 %
- Sr: reaction SrS + Pr2S3 -> SrPr2S4, energy per formula unit of product 0 kcal/mol, change in volume -5.8 %
- Ba: reaction BaS + Pr2S3 -> BaPr2S4, energy per formula unit of product 3 kcal/mol, change in volume -6.6 %

---

SeO2 with oxides of the 3d metals (±0.2 eV)

- Mn: reaction MnO + 2 SeO2 → MnSe2O5, reaction energy per formula unit formed -1.27 eV, change in volume 4.0 %
- Co: reaction CoO + 2 SeO2 → CoSe2O5, reaction energy per formula unit formed -1.04 eV, change in volume -4.1 %
- Cu: reaction CuO + 2 SeO2 → CuSe2O5, reaction energy per formula unit formed -0.68 eV, change in volume 1.4 %
- Zn: reaction ZnO + 2 SeO2 → ZnSe2O5, reaction energy per formula unit formed -0.78 eV, change in volume -4.1 %

---

SeO2 with oxides of the alkaline earth metals (±0.15 eV)

element  reaction              energy per formula unit of product (eV)
Mg       MgO + SeO2 -> MgSeO3  -0.79
Ca       CaO + SeO2 -> CaSeO3  -1.79
Sr       SrO + SeO2 -> SrSeO3  -2.33
Ba       BaO + SeO2 -> BaSeO3  -2.81

---

Y2S3 with sulfides of the alkaline earth metals (±15 kJ/mol)

| element | reaction | reaction energy per formula unit formed (kJ/mol) |
| --- | --- | --- |
| Mg | MgS + Y2S3 -> MgY2S4 | 12 |
| Ca | CaS + Y2S3 -> CaY2S4 | −1 |
| Sr | SrS + Y2S3 -> SrY2S4 | −26 |
| Ba | BaS + Y2S3 -> BaY2S4 | −53 |

---

Y2Se3 with selenides of the alkaline earth metals (±5 kcal/mol)

element	reaction	reaction energy per formula unit formed (kcal/mol)
Mg	MgSe + Y2Se3 -> MgY2Se4	0
Sr	SrSe + Y2Se3 -> SrY2Se4	-6
Ba	BaSe + Y2Se3 -> BaY2Se4	-12

---

La2O3 with oxides of the 3d metals (±14 kJ/mol)

- Co: reaction 2 CoO + La2O3 → Co2La2O5, energy per formula unit of product 17 kJ/mol, change in volume -5.4 %
- Ni: reaction 2 NiO + La2O3 → Ni2La2O5, energy per formula unit of product 24 kJ/mol, change in volume -3.6 %
- Cu: reaction 2 CuO + La2O3 → Cu2La2O5, energy per formula unit of product -14 kJ/mol, change in volume -10.1 %